## Bond lengths by coordination number (computed)

bond       neighbours  average length, median (Å)  average length, middle 80% (Å)  crystals  example
Tb(III)–O  6           2.29                        2.26–2.31                       19        TbZr6P9O36
Tb(III)–O  7           2.37                        2.35–2.41                       7         Tb2O3
Tb(III)–O  8           2.38                        2.36–2.40                       16        TbPO4

* * *

bond   neighbours  average length, median (Å)  average length, middle 80% (Å)  crystals  example
Zn–Cl  4           2.27                        2.26–2.29                       49        Zn2H18Cl4O9